# Crystal structures (calculated, from a machine-learned potential, ±3 kJ/mol per atom)

Cs4Re6S13
Space group C2/c (No. 15), 92 atoms in the conventional cell
Cell: a = 9.946 Å, b = 17.026 Å, c = 13.612 Å, β = 100.88 °
Cs ×8 at 0.7849 0.8767 0.0839
Cs ×8 at 0.2971 0.0205 0.2223
Re ×8 at 0.3494 0.3429 0.5241
Re ×8 at 0.6410 0.7961 0.3900
Re ×8 at 0.3682 0.7842 0.9208
S ×8 at 0.4559 0.1814 0.1735
S ×4 at 0.5000 0.1369 0.7500
S ×8 at 0.5074 0.4650 0.9359
S ×8 at 0.6314 0.9103 0.4958
S ×8 at 0.6480 0.6556 0.6521
S ×8 at 0.4510 0.2615 0.9477
S ×8 at 0.3340 0.3228 0.6965
Volume 565.9 Å³ per formula unit, formation energy -1948 kJ/mol

---

Cs2S
Space group P6_3/mmc (No. 194), 6 atoms in the conventional cell
Cell: a = 5.748 Å, c = 7.605 Å
Cs ×2 at 0.0000 0.0000 0.0000
Cs ×2 at 0.6667 0.3333 0.7500
S ×2 at 0.3333 0.6667 0.7500
Volume 108.8 Å³ per formula unit, formation energy -349 kJ/mol
Same arrangement of atoms: K2S, CaH2

---

Cs4Sb14S23
Space group P-1 (No. 2), 82 atoms in the conventional cell
Cell: a = 11.800 Å, b = 14.078 Å, c = 14.702 Å, α = 93.15 °, β = 94.89 °, γ = 111.28 °
Cs ×2 at 0.3513 0.2678 0.0194
Cs ×2 at 0.8359 0.2420 0.0068
Cs ×2 at 0.2443 0.9702 0.7112
Cs ×2 at 0.2604 0.0050 0.4301
Sb ×2 at 0.6122 0.6173 0.2892
Sb ×2 at 0.4128 0.6998 0.7198
Sb ×2 at 0.5890 0.2307 0.7801
Sb ×2 at 0.9054 0.7758 0.2263
Sb ×2 at 0.3945 0.0310 0.1923
Sb ×2 at 0.0916 0.3069 0.2754
Sb ×2 at 0.8842 0.3696 0.7075
Sb ×2 at 0.8785 0.3882 0.4072
Sb ×2 at 0.7662 0.4725 0.1193
Sb ×2 at 0.1104 0.0462 0.1940
Sb ×2 at 0.6248 0.6181 0.5882
Sb ×2 at 0.4007 0.7162 0.4624
Sb ×2 at 0.8996 0.7160 0.4681
Sb ×2 at 0.7424 0.5244 0.8823
S ×2 at 0.3815 0.2563 0.5259
S ×2 at 0.4046 0.5427 0.5725
S ×2 at 0.6310 0.7343 0.7305
S ×2 at 0.8818 0.2522 0.5143
S ×2 at 0.5597 0.1735 0.1447
S ×2 at 0.9012 0.5346 0.5758
S ×2 at 0.4228 0.4994 0.8536
S ×2 at 0.9202 0.8243 0.6172
S ×2 at 0.7699 0.9807 0.9278
S ×2 at 0.1229 0.7142 0.7416
S ×2 at 0.9328 0.8705 0.3795
S ×2 at 0.8971 0.5742 0.3008
S ×2 at 0.4548 0.8725 0.3709
S ×2 at 0.8631 0.6214 0.0389
S ×2 at 0.4710 0.9126 0.1178
S ×2 at 0.6161 0.7718 0.2089
S ×2 at 0.4173 0.8265 0.6083
S ×2 at 0.3573 0.6227 0.0357
S ×2 at 0.0599 0.1840 0.1329
S ×2 at 0.8797 0.2025 0.7755
S ×2 at 0.9131 0.9199 0.1337
S ×2 at 0.6065 0.4330 0.7026
S ×2 at 0.0793 0.5187 0.1454
Volume 1128.9 Å³ per formula unit, formation energy -2160 kJ/mol